Relaxed crystal structures (computed, from a machine-learned potential, ±0.05 eV/atom)

AgCuGa2Te2Se2
Space group C2 (No. 5), 16 atoms in the conventional cell
Cell: a = 8.397 Å, b = 11.495 Å, c = 5.908 Å, β = 134.26 °
Ga ×2 at 0.5000 0.2436 0.5000; neighbours 2 Se at 2.43 Å, 2 Te at 2.59 Å
Ga ×2 at 0.5000 0.0056 0.0000; neighbours 2 Se at 2.45 Å, 2 Te at 2.60 Å
Cu ×2 at 0.0000 0.0140 0.0000; neighbours 2 Se at 2.46 Å, 2 Te at 2.57 Å
Ag ×2 at 0.0000 0.2351 0.5000; neighbours 2 Se at 2.62 Å, 2 Te at 2.72 Å
Te ×4 at 0.7389 0.3810 0.4890; neighbours 1 Cu at 2.57 Å, 2 Ga at 2.59 Å, 1 Ag at 2.72 Å
Se ×4 at 0.7286 0.1199 0.9657; neighbours 2 Ga at 2.43–2.45 Å, 1 Cu at 2.46 Å, 1 Ag at 2.62 Å
Volume 204.2 Å³ per formula unit, formation energy −0.464 eV/atom

CuAgGa2Te4
Space group I-4 (No. 82), 16 atoms in the conventional cell
Cell: a = 6.138 Å, c = 12.017 Å
Ga ×2 at 0.5000 0.5000 0.5000; neighbours 4 Te at 2.61 Å
Ga ×2 at 0.5000 0.0000 0.7500; neighbours 4 Te at 2.63 Å
Cu ×2 at 0.5000 0.0000 0.2500; neighbours 4 Te at 2.59 Å
Ag ×2 at 0.0000 0.0000 0.5000; neighbours 4 Te at 2.73 Å
Te ×8 at 0.7388 0.2557 0.3701; neighbours 1 Cu at 2.59 Å, 2 Ga at 2.61 Å, 1 Ag at 2.73 Å
Volume 226.4 Å³ per formula unit, formation energy −0.360 eV/atom
Same arrangement of atoms: AgCuGa2Se4

AgCu2HS2O10
Space group Cm (No. 8), 32 atoms in the conventional cell
Cell: a = 8.755 Å, b = 5.920 Å, c = 7.770 Å, β = 119.28 °
Cu ×4 at 0.2529 0.2458 0.5005; neighbours 6 O at 1.79–2.37 Å
Ag ×2 at 0.0025 0.0000 0.0029; neighbours 8 O at 2.57–2.76 Å
H ×2 at 0.4660 0.5000 0.4954; neighbours 1 O at 1.00 Å
S ×2 at 0.5788 0.0000 0.7898; neighbours 4 O at 1.43–1.52 Å
S ×2 at 0.9269 0.5000 0.2114; neighbours 4 O at 1.43–1.51 Å
O ×2 at 0.3358 0.5000 0.4384; neighbours 1 H at 1.00 Å, 2 Cu at 1.83 Å
O ×2 at 0.1663 0.0000 0.5578; neighbours 2 Cu at 1.79 Å
O ×4 at 0.4632 0.2078 0.7349; neighbours 1 S at 1.52 Å, 1 Cu at 1.86 Å, 1 Ag at 2.60 Å
O ×4 at 0.0409 0.2910 0.2662; neighbours 1 S at 1.51 Å, 1 Cu at 1.88 Å, 1 Ag at 2.57 Å
O ×2 at 0.8129 0.5000 0.0023; neighbours 1 S at 1.43 Å, 1 Ag at 2.72 Å
O ×2 at 0.6927 0.0000 0.9987; neighbours 1 S at 1.43 Å, 1 Ag at 2.70 Å
O ×2 at 0.6725 0.0000 0.6774; neighbours 1 S at 1.46 Å, 2 Cu at 2.37 Å, 1 Ag at 2.76 Å
O ×2 at 0.8319 0.5000 0.3228; neighbours 1 S at 1.46 Å, 2 Cu at 2.33 Å, 1 Ag at 2.74 Å
Volume 175.6 Å³ per formula unit, formation energy −1.034 eV/atom

Ho2Cu5Ag5
Space group Cm (No. 8), 24 atoms in the conventional cell
Cell: a = 8.845 Å, b = 5.398 Å, c = 9.088 Å, β = 110.69 °
Ho ×2 at 0.9974 0.0000 0.0016; neighbours 10 Cu at 2.97–3.23 Å, 6 Ag at 3.01–3.03 Å
Ho ×2 at 0.5040 0.0000 0.4987; neighbours 9 Ag at 3.04–3.11 Å, 7 Cu at 3.10–3.26 Å
Cu ×2 at 0.6846 0.0000 0.0638; neighbours 5 Cu at 2.47–3.15 Å, 4 Ag at 2.56–2.60 Å, 3 Ho at 3.01–3.11 Å
Cu ×2 at 0.9353 0.5000 0.8284; neighbours 4 Cu at 2.47–3.22 Å, 5 Ag at 2.59–2.60 Å, 3 Ho at 3.07–3.26 Å
Cu ×2 at 0.9358 0.0000 0.3025; neighbours 4 Cu at 2.50–3.12 Å, 5 Ag at 2.56–2.64 Å, 3 Ho at 2.97–3.17 Å
Cu ×2 at 0.8787 0.0000 0.6218; neighbours 9 Ag at 2.97–3.20 Å, 4 Ho at 3.10–3.26 Å, 3 Cu at 3.12–3.22 Å
Cu ×2 at 0.3808 0.0000 0.1204; neighbours 6 Cu at 2.86–3.15 Å, 6 Ag at 2.97–3.09 Å, 4 Ho at 3.17–3.22 Å
Ag ×4 at 0.6822 0.2506 0.8182; neighbours 6 Cu at 2.59–3.20 Å, 3 Ag at 2.69–2.71 Å, 3 Ho at 3.02–3.08 Å
Ag ×4 at 0.6895 0.7528 0.3057; neighbours 6 Cu at 2.56–3.09 Å, 3 Ag at 2.67–2.73 Å, 3 Ho at 3.01–3.10 Å
Ag ×2 at 0.6897 0.5000 0.5650; neighbours 5 Cu at 2.60–3.12 Å, 4 Ag at 2.69–2.72 Å, 3 Ho at 3.05–3.11 Å
Volume 203.0 Å³ per formula unit, formation energy −0.068 eV/atom

AgCuIn10S16
Space group P-4m2 (No. 115), 28 atoms in the conventional cell
Cell: a = 7.569 Å, c = 10.713 Å
In ×4 at 0.7340 0.0000 0.1258; neighbours 6 S at 2.54–2.67 Å
In ×4 at 0.2420 0.5000 0.6364; neighbours 6 S at 2.55–2.69 Å
In ×2 at 0.0000 0.5000 0.2497; neighbours 4 S at 2.48 Å
Cu ×1 at 0.5000 0.5000 0.0000; neighbours 4 S at 2.34 Å
Ag ×1 at 0.0000 0.0000 0.5000; neighbours 4 S at 2.49 Å
S ×4 at 0.2663 0.0000 0.3632; neighbours 1 Ag at 2.49 Å, 3 In at 2.54 Å
S ×4 at 0.7541 0.5000 0.8760; neighbours 1 Cu at 2.34 Å, 3 In at 2.57 Å
S ×4 at 0.7334 0.5000 0.3855; neighbours 4 In at 2.49–2.69 Å
S ×4 at 0.2305 0.0000 0.8826; neighbours 4 In at 2.48–2.67 Å
Volume 613.8 Å³ per formula unit, formation energy −0.718 eV/atom

AgCuIn2Sn2S8
Space group Imm2 (No. 44), 28 atoms in the conventional cell
Cell: a = 7.498 Å, b = 7.498 Å, c = 10.579 Å
In ×4 at 0.0000 0.7488 0.5003; neighbours 6 S at 2.57–2.64 Å
Cu ×2 at 0.0000 0.0000 0.8853; neighbours 4 S at 2.34–2.42 Å
Ag ×2 at 0.5000 0.0000 0.6174; neighbours 4 S at 2.44–2.48 Å
Sn ×4 at 0.2503 0.0000 0.2494; neighbours 6 S at 2.51–2.60 Å
S ×4 at 0.5000 0.7318 0.7540; neighbours 1 Ag at 2.48 Å, 2 Sn at 2.56 Å, 1 In at 2.61 Å
S ×4 at 0.2678 0.5000 0.9864; neighbours 1 Ag at 2.44 Å, 1 Sn at 2.51 Å, 2 In at 2.57 Å
S ×4 at 0.5000 0.7601 0.2498; neighbours 1 Cu at 2.42 Å, 2 Sn at 2.60 Å, 1 In at 2.64 Å
S ×4 at 0.2413 0.5000 0.5088; neighbours 1 Cu at 2.34 Å, 1 Sn at 2.55 Å, 2 In at 2.60 Å
Volume 297.4 Å³ per formula unit, formation energy −0.579 eV/atom

AgCuIn2Te2Se2
Space group C2 (No. 5), 16 atoms in the conventional cell
Cell: a = 8.587 Å, b = 12.120 Å, c = 6.083 Å, β = 134.45 °
In ×2 at 0.0000 0.2560 0.5000; neighbours 2 Se at 2.60 Å, 2 Te at 2.75 Å
In ×2 at 0.0000 0.4962 0.0000; neighbours 2 Se at 2.62 Å, 2 Te at 2.76 Å
Cu ×2 at 0.5000 0.4858 0.0000; neighbours 2 Se at 2.45 Å, 2 Te at 2.58 Å
Ag ×2 at 0.5000 0.2642 0.5000; neighbours 2 Se at 2.63 Å, 2 Te at 2.75 Å
Te ×4 at 0.7624 0.1187 0.5347; neighbours 1 Cu at 2.58 Å, 1 Ag at 2.75 Å, 2 In at 2.75 Å
Se ×4 at 0.7486 0.3802 0.0119; neighbours 1 Cu at 2.45 Å, 2 In at 2.60–2.62 Å, 1 Ag at 2.63 Å
Volume 226.0 Å³ per formula unit, formation energy −0.438 eV/atom

CuAg3In4Te8
Space group P-4 (No. 81), 16 atoms in the conventional cell
Cell: a = 6.366 Å, c = 12.607 Å
In ×2 at 0.5000 0.0000 0.2534; neighbours 4 Te at 2.77 Å
In ×1 at 0.5000 0.5000 0.0000; neighbours 4 Te at 2.78 Å
In ×1 at 0.0000 0.0000 0.5000; neighbours 4 Te at 2.79 Å
Cu ×1 at 0.5000 0.5000 0.5000; neighbours 4 Te at 2.60 Å
Ag ×2 at 0.0000 0.5000 0.2565; neighbours 4 Te at 2.75 Å
Ag ×1 at 0.0000 0.0000 0.0000; neighbours 4 Te at 2.75 Å
Te ×4 at 0.7380 0.2623 0.3824; neighbours 1 Cu at 2.60 Å, 1 Ag at 2.75 Å, 2 In at 2.78 Å
Te ×4 at 0.2503 0.7546 0.8728; neighbours 2 Ag at 2.75 Å, 2 In at 2.77 Å
Volume 510.9 Å³ per formula unit, formation energy −0.342 eV/atom